Crystal structures (calculated, ±0.05 eV/atom)

### Nd2Fe14B
Space group P4_2/mnm (No. 136), 68 atoms in the conventional cell
Cell: a = 8.735 Å, c = 12.123 Å
Nd ×4 at 0.3572 0.6428 0.0000; neighbours 1 B at 2.88 Å, 16 Fe at 3.05–3.36 Å, 3 Nd at 3.53–3.77 Å
Nd ×4 at 0.2301 0.2301 0.0000; neighbours 16 Fe at 3.04–3.26 Å, 2 B at 3.23 Å, 2 Nd at 3.77 Å
Fe ×16 at 0.0673 0.7244 0.1280; neighbours 1 B at 2.10 Å, 10 Fe at 2.44–3.10 Å, 2 Nd at 3.05 Å
Fe ×16 at 0.8596 0.5372 0.1756; neighbours 10 Fe at 2.37–2.64 Å, 2 Nd at 3.05–3.25 Å
Fe ×8 at 0.4019 0.4019 0.7959; neighbours 9 Fe at 2.37–2.76 Å, 3 Nd at 3.26 Å
Fe ×8 at 0.1820 0.1820 0.7541; neighbours 12 Fe at 2.62–2.76 Å, 2 Nd at 3.04–3.12 Å
Fe ×4 at 0.5000 0.5000 0.6153; neighbours 2 B at 2.08 Å, 9 Fe at 2.48–2.79 Å, 2 Nd at 3.17 Å
Fe ×4 at 0.0000 0.5000 0.0000; neighbours 8 Fe at 2.48–2.57 Å, 4 Nd at 3.10–3.36 Å
B ×4 at 0.1242 0.8758 0.0000; neighbours 6 Fe at 2.08–2.10 Å, 3 Nd at 2.88–3.23 Å
Volume 231.3 Å³ per formula unit, formation energy -0.036 eV/atom

### Cs2V4O9
Space group I-42d (No. 122), 60 atoms in the conventional cell
Cell: a = 5.719 Å, c = 29.888 Å
Cs ×8 at 0.7735 0.2500 0.6250; neighbours 10 O at 3.14–3.33 Å
V ×16 at 0.2899 0.6427 0.2742; neighbours 5 O at 1.63–1.99 Å
O ×4 at 0.5000 0.5000 0.5000; neighbours 4 V at 1.99 Å
O ×16 at 0.7323 0.2819 0.4243; neighbours 1 V at 1.63 Å, 4 Cs at 3.14–3.32 Å
O ×16 at 0.6863 0.1221 0.5177; neighbours 3 V at 1.93–1.96 Å, 1 Cs at 3.33 Å
Volume 244.4 Å³ per formula unit, formation energy -2.532 eV/atom